# Relaxed crystal structure (calculated, from a machine-learned potential, ±1.2 kcal/mol per atom)

YPdIn
Space group P-62m (No. 189), 9 atoms in the conventional cell
Cell: a = 7.634 Å, c = 3.759 Å
Y ×3 at 0.4075 0.4075 0.5000
In ×3 at 0.7403 0.7403 0.0000
Pd ×2 at 0.6667 0.3333 0.0000
Pd ×1 at 0.0000 0.0000 0.5000
Volume 63.2 Å³ per formula unit, formation energy -65 kcal/mol

---

# Relaxed crystal structures

Y2Pd2In
Space group P4/mbm (No. 127), 10 atoms in the conventional cell
Cell: a = 7.627 Å, c = 3.680 Å
Y ×4 at 0.1743 0.6743 0.5000; neighbours 6 Pd at 2.82–2.97 Å, 4 In at 3.37 Å, 7 Y at 3.68–3.98 Å
In ×2 at 0.0000 0.0000 0.0000; neighbours 4 Pd at 3.00 Å, 8 Y at 3.37 Å
Pd ×4 at 0.6278 0.1278 0.0000; neighbours 1 Pd at 2.76 Å, 6 Y at 2.82–2.97 Å, 2 In at 3.00 Å
Volume 107.0 Å³ per formula unit, formation energy -108 kcal/mol

Yb2Pd2In
Space group P4/mbm (No. 127), 10 atoms in the conventional cell
Cell: a = 7.459 Å, c = 3.840 Å
Yb ×4 at 0.3311 0.8311 0.5000; neighbours 6 Pd at 2.84–2.97 Å, 4 In at 3.37 Å, 7 Yb at 3.56–3.92 Å
In ×2 at 0.0000 0.0000 0.0000; neighbours 4 Pd at 2.91 Å, 8 Yb at 3.37 Å
Pd ×4 at 0.3673 0.1327 0.0000; neighbours 1 Pd at 2.80 Å, 6 Yb at 2.84–2.97 Å, 2 In at 2.91 Å
Volume 106.8 Å³ per formula unit, formation energy -88 kcal/mol